Bond lengths by coordination number (calculated)

bond,neighbours,"average length, median (Å)","average length, middle 80% (Å)",crystals,example
Rh(IV)–N,4,1.98,1.92–1.99,4,Sr7RhN6


bond,neighbours,"average length, median (Å)","average length, middle 80% (Å)",crystals,example
Rh–N,3,1.90,1.80–1.97,5,Sr3RhN3
Rh–N,4,1.99,1.92–2.04,8,Sr3Rh3N5
Rh–N,6,2.05,2.04–2.12,15,Li2RhN2


Li3RhN2 polymorphs (±7 meV/atom)

a) Ia-3, 56.7 Å³ per formula unit, relative energy 4 meV/atom
   Li: 4 N at 2.05–2.20 Å
   Rh: 4 N at 2.01–2.06 Å
   N: 2 Rh at 2.01 Å, 6 Li at 2.14 Å
   N: 6 Li at 2.05–2.20 Å, 2 Rh at 2.06 Å
b) P2_1/c, 83.9 Å³ per formula unit, relative energy 0 meV/atom
   Li: 4 N at 2.00–2.20 Å
   Li: 2 N at 2.10–2.19 Å
   Li: 1 N at 1.99 Å
   Rh: 2 N at 1.83–1.85 Å
   N: 1 Rh at 1.83 Å, 5 Li at 1.99–2.19 Å
   N: 1 N at 1.21 Å, 1 Rh at 1.85 Å, 2 Li at 2.15–2.20 Å


Crystal structures (±0.05 eV/atom)

Na2RhS2O11
Space group P2_1/c (No. 14), 64 atoms in the conventional cell
Cell: a = 9.362 Å, b = 7.647 Å, c = 14.506 Å, β = 125.12 °
Na ×4; neighbours 7 O at 2.41–3.02 Å
Na ×4; neighbours 7 O at 2.34–2.78 Å
Rh ×4; neighbours 5 O at 1.82–2.07 Å, 1 Rh at 2.50 Å
S ×4; neighbours 4 O at 1.44–1.53 Å
S ×4; neighbours 4 O at 1.44–1.53 Å
O ×4; neighbours 1 Rh at 1.82 Å, 1 Na at 2.34 Å
O ×4; neighbours 1 O at 1.20 Å
O ×4; neighbours 1 O at 1.20 Å, 1 Na at 2.64 Å
O ×4; neighbours 1 S at 1.51 Å, 1 Rh at 2.02 Å
O ×4; neighbours 1 S at 1.53 Å, 1 Rh at 2.01 Å, 2 Na at 2.82–3.02 Å
O ×4; neighbours 1 S at 1.44 Å, 2 Na at 2.35–2.46 Å
O ×4; neighbours 1 S at 1.45 Å, 2 Na at 2.41–2.72 Å
O ×4; neighbours 1 S at 1.53 Å, 1 Rh at 1.97 Å, 1 Na at 2.37 Å
O ×4; neighbours 1 S at 1.51 Å, 1 Rh at 2.07 Å, 1 Na at 2.45 Å
O ×4; neighbours 1 S at 1.45 Å, 2 Na at 2.46–2.78 Å
O ×4; neighbours 1 S at 1.44 Å, 2 Na at 2.51–2.63 Å
Volume 212.4 Å³ per formula unit, formation energy -1.264 eV/atom

---

CaPd2Sb
Space group Amm2 (No. 38), 8 atoms in the conventional cell
Cell: a = 4.398 Å, b = 3.722 Å, c = 9.717 Å
Ca ×2; neighbours 7 Pd at 2.65–2.93 Å, 6 Sb at 3.44–3.63 Å, 4 Ca at 3.72–4.40 Å
Sb ×2; neighbours 7 Pd at 2.72–2.91 Å, 6 Ca at 3.44–3.63 Å
Pd ×2; neighbours 3 Sb at 2.72–2.84 Å, 2 Pd at 2.78 Å, 4 Ca at 2.93 Å
Pd ×2; neighbours 3 Ca at 2.65–2.89 Å, 2 Pd at 2.78 Å, 4 Sb at 2.91 Å
Volume 79.5 Å³ per formula unit, formation energy -0.673 eV/atom